## Crystal structures (calculated, ±1.2 kcal/mol per atom)

### TmBi2IO4
Space group P4/mmm (No. 123), 8 atoms in the conventional cell
Cell: a = 3.867 Å, c = 9.486 Å
Tm ×1; neighbours 8 O at 2.35 Å
Bi ×2; neighbours 4 O at 2.23 Å, 4 I at 3.57 Å
I ×1; neighbours 8 Bi at 3.57 Å
O ×4; neighbours 2 Bi at 2.23 Å, 2 Tm at 2.35 Å
Volume 141.8 Å³ per formula unit, formation energy -379 kcal/mol

### MgV2Te2O7F2
Space group P1 (No. 1), 14 atoms in the conventional cell
Cell: a = 4.825 Å, b = 5.484 Å, c = 7.224 Å, α = 72.75 °, β = 87.02 °, γ = 80.56 °
Mg ×1; neighbours 5 O at 1.94–2.35 Å
V ×1; neighbours 4 O at 1.88–2.08 Å, 2 F at 2.02 Å
V ×1; neighbours 4 O at 1.81–2.12 Å, 2 F at 1.95–2.10 Å
Te ×1; neighbours 4 O at 1.91–2.16 Å
Te ×1; neighbours 4 O at 1.88–2.06 Å
O ×1; neighbours 1 V at 1.81 Å, 1 Mg at 1.94 Å, 1 Te at 2.16 Å
O ×1; neighbours 1 Te at 1.88 Å, 2 V at 2.04–2.06 Å
O ×1; neighbours 1 V at 1.88 Å, 1 Mg at 2.05 Å, 1 Te at 2.06 Å
O ×1; neighbours 1 Te at 2.00 Å, 1 Mg at 2.07 Å, 1 V at 2.12 Å
O ×1; neighbours 1 Mg at 1.95 Å, 1 V at 1.98 Å, 1 Te at 2.05 Å
O ×1; neighbours 1 Te at 1.91 Å, 2 V at 1.98–2.08 Å
O ×1; neighbours 2 Te at 1.92–1.94 Å, 1 Mg at 2.35 Å
F ×1; neighbours 2 V at 2.02–2.10 Å
F ×1; neighbours 2 V at 1.95–2.02 Å
Volume 180.0 Å³ per formula unit, formation energy -655 kcal/mol

### SrBe2N2
Space group I4/mcm (No. 140), 20 atoms in the conventional cell
Cell: a = 5.595 Å, c = 7.478 Å
Sr ×4; neighbours 8 N at 2.80 Å
Be ×8; neighbours 3 N at 1.62–1.67 Å
N ×8; neighbours 3 Be at 1.62–1.67 Å, 4 Sr at 2.80 Å
Volume 58.5 Å³ per formula unit, formation energy -140 kcal/mol

### MgYb5
Space group Amm2 (No. 38), 12 atoms in the conventional cell
Cell: a = 6.018 Å, b = 3.796 Å, c = 19.002 Å
Yb ×2; neighbours 12 Yb at 3.71–3.81 Å
Yb ×2; neighbours 8 Yb at 3.60–3.80 Å, 4 Mg at 3.67 Å
Yb ×2; neighbours 10 Yb at 3.60–3.80 Å, 2 Mg at 3.71 Å
Yb ×2; neighbours 2 Mg at 3.58 Å, 10 Yb at 3.70–3.92 Å
Yb ×2; neighbours 2 Mg at 3.57 Å, 10 Yb at 3.66–3.92 Å
Mg ×2; neighbours 10 Yb at 3.57–3.71 Å
Volume 217.0 Å³ per formula unit, formation energy 2 kcal/mol